Polymorphs of NiH10Se2O10 (computed, from a machine-learned potential, ±4 kcal/mol)

A) C2/c, 236.0 Å³ per formula unit, energy above the lowest 0.0 kcal/mol; a = 14.405 Å, b = 7.485 Å, c = 10.873 Å, β = 126.4 °
   Ni: 6 O at 2.01–2.09 Å
   H: 1 O at 0.97–1.00 Å
   Se: 3 O at 1.67–1.77 Å
   O: 0 to 1 Se at 1.67–1.77 Å, 0 to 1 Ni at 2.01–2.09 Å, 0 to 2 H at 0.97–1.00 Å
B) P1, 227.7 Å³ per formula unit, energy above the lowest 22.3 kcal/mol; a = 7.339 Å, b = 7.571 Å, c = 9.706 Å, α = 99.0 °, β = 106.9 °, γ = 112.3 °
   Ni: 6 O at 2.03–2.13 Å
   H: 1 O at 0.97–1.01 Å
   Se: 3 O at 1.63–1.86 Å
   O: 0 to 2 H at 0.97–1.01 Å, 0 to 1 Se at 1.63–1.86 Å, 0 to 1 Ni at 2.03–2.13 Å

---

Lowest-energy products of mixtures of solids, 0 K

NiSe + 5 Hg = NiHg4 + HgSe   -4 ± 30 kJ/mol
EuN + Zr3N4: no products of lower energy found
IrF4 + UF6: no products of lower energy found
Dy2S3 + Re: no products of lower energy found

---

Bond lengths by coordination number

bond: Ni–Se, Ni–Se, Ni–Se, Ni–Se
neighbours: 2, 4, 5, 6
average length, median (Å): 2.30, 2.35, 2.43, 2.48
average length, middle 80% (Å): 2.28–2.33, 2.30–2.39, 2.41–2.43, 2.44–2.59
crystals: 4, 29, 6, 35
example: Ni3In2Se2, Ni3Se2, Ni3Ta2Se8, NiNd3GaSe7

---

Lowest-energy products of mixtures of solids, 0 K

9 NiSe + 6 In -> In2Se3 + Ni3Se2 + 2 Ni3In2Se2
Formation energies (kcal/mol): NiSe −18.7; In 0.0; In2Se3 −76.0; Ni3Se2 −43.6; Ni3In2Se2 −69.9.
ΔE = 1×(−76.0) + 1×(−43.6) + 2×(−69.9) − 9×(−18.7) − 6×(0.0) ≈ −91 ± 20 kcal/mol

3 SnBr4 + 4 Bi -> 3 BiBr + BiBr3 + 3 SnBr2
Formation energies (kcal/mol): SnBr4 −89; Bi 0; BiBr −22; BiBr3 −62; SnBr2 −58.
ΔE = 3×(−22) + 1×(−62) + 3×(−58) − 3×(−89) − 4×(0) = −35 ± 9 kcal/mol

---

Polymorphs of NiSe2 (±1.9 kJ/mol)

A) Pnnm, 53.5 Å³ per formula unit, energy above the lowest 3.8 kJ/mol
   Ni: 6 Se at 2.46 Å
   Se: 1 Se at 2.42 Å, 3 Ni at 2.46 Å
B) Pa-3, 52.3 Å³ per formula unit, energy above the lowest 0.0 kJ/mol
   Ni: 6 Se at 2.48 Å
   Se: 1 Se at 2.40 Å, 3 Ni at 2.48 Å

---

Lowest-energy products of mixtures of solids, 0 K

3 NiSe + 2 Gd → 3 Ni + Gd2Se3
Formation energies (kcal/mol): NiSe -19; Gd 0; Ni 0; Gd2Se3 -250.
ΔE = 3×(0) + 1×(-250) − 3×(-19) − 2×(0) = -193 ± 7 kcal/mol

HoN + SmN: no products of lower energy found

TaCl5 + FeCl3: no products of lower energy found

3 HgTe + Rb2Te → Rb2Hg3Te4
Formation energies (kcal/mol): HgTe -9.4; Rb2Te -81.1; Rb2Hg3Te4 -125.9.
ΔE = 1×(-125.9) − 3×(-9.4) − 1×(-81.1) ≈ -17 ± 6 kcal/mol

HoN + ScN: no products of lower energy found

SnBr2 + Sr → Sn + SrBr2
Formation energies (kcal/mol): SnBr2 -58; Sr 0; Sn 0; SrBr2 -170.
ΔE = 1×(0) + 1×(-170) − 1×(-58) − 1×(0) = -112 ± 1.8 kcal/mol